Relaxed crystal structure (calculated, machine-learned potential, ±1.2 kcal/mol per atom)

LaRuGe3
Space group I4mm (No. 107), 10 atoms in the conventional cell
Cell: a = 4.391 Å, c = 10.142 Å
La ×2 at 0.5000 0.5000 0.4983; neighbours 12 Ge at 3.19–3.44 Å, 5 Ru at 3.44–3.51 Å, 4 La at 4.39 Å
Ge ×2 at 0.0000 0.0000 0.4259; neighbours 1 Ru at 2.36 Å, 4 Ge at 2.77 Å, 4 La at 3.19 Å
Ge ×4 at 0.5000 0.0000 0.2590; neighbours 2 Ru at 2.42 Å, 2 Ge at 2.77 Å, 4 La at 3.27–3.44 Å
Ru ×2 at 0.5000 0.5000 0.1587; neighbours 5 Ge at 2.36–2.42 Å, 5 La at 3.44–3.51 Å
Volume 97.8 Å³ per formula unit, formation energy -76 kcal/mol

---

Relaxed crystal structures (±5 kJ/mol per atom)

LaRu2Ge2
Space group I4/mmm (No. 139), 10 atoms in the conventional cell
Cell: a = 4.291 Å, c = 10.023 Å
La ×2 at 0.0000 0.0000 0.0000
Ge ×4 at 0.0000 0.0000 0.6353
Ru ×4 at 0.0000 0.5000 0.7500
Volume 92.3 Å³ per formula unit, formation energy -345 kJ/mol

La2GeS5
Space group P2_1/c (No. 14), 32 atoms in the conventional cell
Cell: a = 9.618 Å, b = 7.260 Å, c = 11.032 Å, β = 98.52 °
La ×4 at 0.5137 0.5628 0.8267
La ×4 at 0.7452 0.3918 0.5079
Ge ×4 at 0.1097 0.0839 0.2947
S ×4 at 0.5365 0.7181 0.5512
S ×4 at 0.9832 0.8811 0.1567
S ×4 at 0.7320 0.6602 0.3202
S ×4 at 0.8260 0.0130 0.5222
S ×4 at 0.7041 0.3149 0.7523
Volume 190.4 Å³ per formula unit, formation energy -1239 kJ/mol